Crystal structures (computed, machine-learned potential, ±0.03 eV/atom)

MgCu3TiO4
Space group P-1 (No. 2), 9 atoms in the conventional cell
Cell: a = 2.926 Å, b = 5.922 Å, c = 6.211 Å, α = 109.53 °, β = 99.61 °, γ = 91.38 °
Mg ×1 at 0.5000 0.0000 0.0000; neighbours 4 O at 2.01–2.08 Å
Ti ×1 at 0.5000 0.5000 0.0000; neighbours 6 O at 1.92–2.19 Å
Cu ×2 at 0.8267 0.6789 0.6178; neighbours 2 O at 1.86–1.89 Å, 1 Cu at 2.42 Å
Cu ×1 at 0.5000 0.0000 0.5000; neighbours 2 O at 1.85 Å, 2 Cu at 2.42 Å
O ×2 at 0.6237 0.6947 0.3239; neighbours 2 Cu at 1.85 Å, 1 Ti at 1.92 Å
O ×2 at 0.0161 0.2558 0.0584; neighbours 1 Cu at 1.89 Å, 2 Mg at 2.01–2.08 Å, 2 Ti at 2.16–2.19 Å
Volume 99.6 Å³ per formula unit, formation energy -1.635 eV/atom

---

MgCu3Ti4O12
Space group Cm (No. 8), 40 atoms in the conventional cell
Cell: a = 10.356 Å, b = 7.326 Å, c = 7.345 Å, β = 134.48 °
Mg ×2 at 0.5735 0.5000 0.1180; neighbours 6 O at 2.04–2.37 Å
Ti ×4 at 0.2604 0.7431 0.0257; neighbours 6 O at 1.88–2.05 Å
Ti ×4 at 0.7689 0.2407 0.5395; neighbours 6 O at 1.85–2.08 Å
Cu ×2 at 0.9981 0.5000 0.5128; neighbours 4 O at 1.94–1.98 Å
Cu ×2 at 0.5078 0.5000 0.5148; neighbours 4 O at 1.95 Å
Cu ×2 at 0.5059 0.0000 0.0203; neighbours 4 O at 1.96 Å
O ×4 at 0.5025 0.6786 0.7060; neighbours 2 Ti at 1.85–2.05 Å, 1 Cu at 1.95 Å
O ×4 at 0.0021 0.8244 0.3085; neighbours 2 Ti at 1.88–2.08 Å, 1 Cu at 1.96 Å, 1 Mg at 2.37 Å
O ×2 at 0.6905 0.0000 0.5235; neighbours 2 Ti at 1.91 Å, 1 Cu at 1.94 Å
O ×4 at 0.8229 0.6932 0.8352; neighbours 2 Ti at 1.89–1.96 Å, 1 Cu at 1.96 Å
O ×4 at 0.6797 0.2037 0.1929; neighbours 2 Ti at 1.93–2.03 Å, 1 Cu at 1.97 Å, 1 Mg at 2.32 Å
O ×2 at 0.2967 0.0000 0.1366; neighbours 1 Cu at 1.98 Å, 2 Ti at 1.98 Å, 1 Mg at 2.22 Å
O ×2 at 0.8038 0.5000 0.4985; neighbours 1 Cu at 1.94 Å, 2 Ti at 2.00 Å, 1 Mg at 2.04 Å
O ×2 at 0.1909 0.5000 0.8866; neighbours 2 Ti at 1.92 Å, 1 Cu at 1.96 Å
Volume 198.8 Å³ per formula unit, formation energy -2.484 eV/atom

---

Mg6CuTiO8
Space group P4/mmm (No. 123), 16 atoms in the conventional cell
Cell: a = 4.182 Å, c = 8.621 Å
Mg ×1 at 0.5000 0.5000 0.5000; neighbours 6 O at 2.01–2.09 Å
Mg ×1 at 0.0000 0.0000 0.5000; neighbours 6 O at 2.09–2.19 Å
Mg ×4 at 0.0000 0.5000 0.7464; neighbours 6 O at 2.09–2.19 Å
Ti ×1 at 0.0000 0.0000 0.0000; neighbours 6 O at 2.09–2.12 Å
Cu ×1 at 0.5000 0.5000 0.0000; neighbours 6 O at 2.09–2.30 Å
O ×2 at 0.5000 0.5000 0.7335; neighbours 5 Mg at 2.01–2.09 Å, 1 Cu at 2.30 Å
O ×2 at 0.0000 0.0000 0.7542; neighbours 5 Mg at 2.09–2.19 Å, 1 Ti at 2.12 Å
O ×2 at 0.0000 0.5000 0.0000; neighbours 2 Cu at 2.09 Å, 2 Ti at 2.09 Å, 2 Mg at 2.19 Å
O ×2 at 0.0000 0.5000 0.5000; neighbours 6 Mg at 2.09–2.12 Å
Volume 150.8 Å³ per formula unit, formation energy -2.786 eV/atom

---

Mg6CuTiO8
Space group P4/mmm (No. 123), 16 atoms in the conventional cell
Cell: a = 4.216 Å, c = 8.584 Å
Mg ×1 at 0.0000 0.0000 0.0000; neighbours 6 O at 2.11–2.15 Å
Mg ×1 at 0.0000 0.0000 0.5000; neighbours 6 O at 2.11–2.14 Å
Mg ×4 at 0.5000 0.0000 0.2371; neighbours 6 O at 2.04–2.26 Å
Ti ×1 at 0.5000 0.5000 0.5000; neighbours 6 O at 1.94–2.11 Å
Cu ×1 at 0.5000 0.5000 0.0000; neighbours 6 O at 2.11–2.36 Å
O ×2 at 0.5000 0.5000 0.2746; neighbours 1 Ti at 1.94 Å, 4 Mg at 2.13 Å, 1 Cu at 2.36 Å
O ×2 at 0.0000 0.0000 0.2507; neighbours 6 Mg at 2.11–2.15 Å
O ×2 at 0.5000 0.0000 0.0000; neighbours 4 Mg at 2.04–2.11 Å, 2 Cu at 2.11 Å
O ×2 at 0.5000 0.0000 0.5000; neighbours 2 Ti at 2.11 Å, 4 Mg at 2.11–2.26 Å
Volume 152.6 Å³ per formula unit, formation energy -2.792 eV/atom

---

MgCu2V2O6
Space group P-1 (No. 2), 11 atoms in the conventional cell
Cell: a = 5.072 Å, b = 5.190 Å, c = 5.947 Å, α = 72.73 °, β = 85.07 °, γ = 60.78 °
Mg ×1 at 0.0000 0.0000 0.0000; neighbours 6 O at 2.04–2.09 Å
V ×2 at 0.3192 0.3416 0.9709; neighbours 6 O at 1.73–2.06 Å, 1 V at 2.87 Å
Cu ×2 at 0.6462 0.1725 0.4982; neighbours 2 O at 1.83 Å
O ×2 at 0.9975 0.4100 0.8286; neighbours 2 V at 1.73–2.06 Å, 1 Mg at 2.06 Å
O ×2 at 0.3437 0.7187 0.8239; neighbours 1 Cu at 1.83 Å, 2 V at 1.95–2.03 Å, 1 Mg at 2.09 Å
O ×2 at 0.6360 0.0664 0.8208; neighbours 1 Cu at 1.84 Å, 2 V at 1.92–2.02 Å, 1 Mg at 2.04 Å
Volume 130.1 Å³ per formula unit, formation energy -2.067 eV/atom

---

MgCu2V2O8
Space group P2_1/c (No. 14), 52 atoms in the conventional cell
Cell: a = 6.441 Å, b = 8.238 Å, c = 11.544 Å, β = 90.24 °
Mg ×4 at 0.6123 0.8387 0.0494; neighbours 6 O at 2.04–2.20 Å
V ×4 at 0.6050 0.5383 0.8472; neighbours 4 O at 1.68–1.75 Å
V ×4 at 0.1094 0.9144 0.1333; neighbours 4 O at 1.65–1.78 Å
Cu ×4 at 0.2627 0.8115 0.8758; neighbours 5 O at 1.91–2.20 Å
Cu ×4 at 0.8756 0.9418 0.6249; neighbours 4 O at 1.92–1.99 Å
O ×4 at 0.5386 0.7685 0.3949; neighbours 1 V at 1.74 Å, 1 Cu at 1.91 Å, 1 Mg at 2.04 Å
O ×4 at 0.1623 0.9864 0.5936; neighbours 1 V at 1.70 Å, 1 Cu at 1.92 Å
O ×4 at 0.6894 0.4250 0.4714; neighbours 1 V at 1.78 Å, 1 Cu at 2.02 Å, 2 Mg at 2.08–2.20 Å
O ×4 at 0.5827 0.8930 0.6161; neighbours 1 V at 1.75 Å, 1 Cu at 1.93 Å, 1 Mg at 2.07 Å
O ×4 at 0.0114 0.0995 0.1416; neighbours 1 V at 1.65 Å, 1 Cu at 1.92 Å
O ×4 at 0.8146 0.1320 0.7248; neighbours 1 V at 1.75 Å, 2 Cu at 1.94–1.99 Å
O ×4 at 0.3735 0.4617 0.2975; neighbours 1 V at 1.68 Å, 1 Mg at 2.04 Å, 1 Cu at 2.20 Å
O ×4 at 0.9217 0.7144 0.5839; neighbours 1 V at 1.71 Å, 1 Cu at 1.96 Å, 1 Mg at 2.08 Å
Volume 153.2 Å³ per formula unit, formation energy -2.039 eV/atom